## Crystal structures (computed, from a machine-learned potential, ±5 kJ/mol per atom)

### Nd2Co3Al9
Space group Cmcm (No. 63), 56 atoms in the conventional cell
Cell: a = 12.800 Å, b = 7.509 Å, c = 9.420 Å
Nd ×8 at 0.3387 0.8328 0.2500
Al ×16 at 0.3325 0.1679 0.0702
Al ×4 at 0.5000 0.8721 0.7500
Al ×8 at 0.5000 0.3337 0.9595
Al ×8 at 0.3941 0.5556 0.7500
Co ×8 at 0.6703 0.5000 0.5000
Co ×4 at 0.5000 0.0000 0.0000
Volume 226.4 Å³ per formula unit, formation energy −741 kJ/mol

### LiMg6YO8
Space group P4/mmm (No. 123), 16 atoms in the conventional cell
Cell: a = 4.289 Å, c = 8.623 Å
Li ×1 at 0.0000 0.0000 0.0000
Y ×1 at 0.5000 0.5000 0.0000
Mg ×1 at 0.5000 0.5000 0.5000
Mg ×1 at 0.0000 0.0000 0.5000
Mg ×4 at 0.5000 0.0000 0.2594
O ×2 at 0.5000 0.5000 0.2612
O ×2 at 0.0000 0.0000 0.2612
O ×2 at 0.5000 0.0000 0.0000
O ×2 at 0.5000 0.0000 0.5000
Volume 158.6 Å³ per formula unit, formation energy −4777 kJ/mol

### K6Na2V2S7O30
Space group P4_32_12 (No. 96), 188 atoms in the conventional cell
Cell: a = 9.495 Å, c = 29.326 Å
K ×8 at 0.5610 0.4358 0.8113
K ×8 at 0.4833 0.1827 0.4042
K ×8 at 0.4199 0.8975 0.5186
Na ×8 at 0.8428 0.7282 0.5731
V ×8 at 0.8284 0.9278 0.8151
S ×4 at 0.2121 0.7879 0.2500
S ×8 at 0.6419 0.8857 0.1324
S ×8 at 0.2654 0.9410 0.0270
S ×8 at 0.4874 0.3513 0.0961
O ×8 at 0.3812 0.3258 0.5393
O ×8 at 0.7175 0.0284 0.8754
O ×8 at 0.7976 0.7718 0.8551
O ×8 at 0.6901 0.6097 0.4394
O ×8 at 0.6757 0.9610 0.0910
O ×8 at 0.4808 0.7150 0.8167
O ×8 at 0.1571 0.8413 0.4893
O ×8 at 0.5216 0.1075 0.9202
O ×8 at 0.1828 0.5333 0.7586
O ×8 at 0.3043 0.4456 0.8587
O ×8 at 0.1447 0.3125 0.5149
O ×8 at 0.3131 0.6322 0.9143
O ×8 at 0.5880 0.3520 0.9739
O ×8 at 0.9840 0.9871 0.8496
O ×8 at 0.1419 0.6036 0.4568
Volume 660.9 Å³ per formula unit, formation energy −9126 kJ/mol

### Ba2ScO3F
Space group I4mm (No. 107), 14 atoms in the conventional cell
Cell: a = 4.130 Å, c = 13.418 Å
Ba ×2 at 0.5000 0.5000 0.1369
Ba ×2 at 0.0000 0.0000 0.3613
Sc ×2 at 0.5000 0.5000 0.4882
O ×4 at 0.5000 0.0000 0.0063
O ×2 at 0.5000 0.5000 0.3368
F ×2 at 0.0000 0.0000 0.1642
Volume 114.4 Å³ per formula unit, formation energy −2452 kJ/mol

### HfTaV4
Space group F-43m (No. 216), 24 atoms in the conventional cell
Cell: a = 7.229 Å
Hf ×4 at 0.5000 0.5000 0.5000
Ta ×4 at 0.2500 0.2500 0.2500
V ×16 at 0.1250 0.6250 0.3750
Volume 94.4 Å³ per formula unit, formation energy −16 kJ/mol

### SrSe2O5
Space group P-1 (No. 2), 32 atoms in the conventional cell
Cell: a = 6.871 Å, b = 6.921 Å, c = 10.786 Å, α = 85.10 °, β = 81.78 °, γ = 79.49 °
Sr ×2 at 0.1940 0.3595 0.8921
Sr ×2 at 0.6814 0.6091 0.7557
Se ×2 at 0.5797 0.1669 0.6192
Se ×2 at 0.1243 0.2669 0.5666
Se ×2 at 0.1142 0.8381 0.7848
Se ×2 at 0.3000 0.8408 0.0403
O ×2 at 0.7012 0.9492 0.6613
O ×2 at 0.5357 0.2898 0.7505
O ×2 at 0.0267 0.3647 0.7018
O ×2 at 0.2398 0.4321 0.4819
O ×2 at 0.3362 0.0956 0.6227
O ×2 at 0.3122 0.6645 0.7637
O ×2 at 0.8188 0.0268 0.0955
O ×2 at 0.4686 0.2225 0.0283
O ×2 at 0.7931 0.3674 0.9467
O ×2 at 0.0526 0.2863 0.1319
Volume 124.5 Å³ per formula unit, formation energy −1304 kJ/mol


## Crystal structures (±1.2 kcal/mol per atom)

### Sm2Fe15Al2C
Space group C2/m (No. 12), 40 atoms in the conventional cell
Cell: a = 9.750 Å, b = 8.594 Å, c = 6.498 Å, β = 99.39 °
Sm ×4; neighbours 1 C at 2.54 Å, 18 Fe at 3.02–3.39 Å, 1 Al at 3.08 Å, 3 Sm at 3.82–4.93 Å
Al ×4; neighbours 1 Al at 2.59 Å, 12 Fe at 2.61–2.84 Å, 1 Sm at 3.08 Å
Fe ×4; neighbours 1 C at 1.92 Å, 8 Fe at 2.47–2.68 Å, 1 Al at 2.64 Å, 3 Sm at 3.10–3.26 Å
Fe ×8; neighbours 8 Fe at 2.47–2.66 Å, 1 Al at 2.64 Å, 3 Sm at 3.05–3.25 Å
Fe ×2; neighbours 8 Fe at 2.46 Å, 2 Al at 2.62 Å, 2 Sm at 3.34 Å
Fe ×4; neighbours 8 Fe at 2.45–2.49 Å, 2 Al at 2.61 Å, 2 Sm at 3.39 Å
Fe ×4; neighbours 1 C at 1.86 Å, 8 Fe at 2.45–2.68 Å, 2 Al at 2.75 Å, 2 Sm at 3.15 Å
Fe ×8; neighbours 8 Fe at 2.46–2.66 Å, 2 Al at 2.82 Å, 2 Sm at 3.02–3.07 Å
C ×2; neighbours 4 Fe at 1.86–1.92 Å, 2 Sm at 2.54 Å
Volume 268.6 Å³ per formula unit, formation energy -27 kcal/mol

### Ca4Al6MoO16
Space group Aea2 (No. 41), 216 atoms in the conventional cell
Cell: a = 26.049 Å, b = 13.032 Å, c = 9.283 Å
Ca ×8; neighbours 6 O at 2.30–2.96 Å
Ca ×8; neighbours 7 O at 2.36–2.68 Å
Ca ×8; neighbours 6 O at 2.36–2.62 Å
Ca ×8; neighbours 7 O at 2.31–2.99 Å
Al ×4; neighbours 4 O at 1.73 Å
Al ×8; neighbours 4 O at 1.75 Å
Al ×8; neighbours 4 O at 1.74–1.75 Å
Al ×8; neighbours 4 O at 1.74–1.77 Å
Al ×8; neighbours 4 O at 1.71–1.76 Å
Al ×8; neighbours 4 O at 1.71–1.75 Å
Al ×4; neighbours 4 O at 1.75 Å
Mo ×8; neighbours 4 O at 1.75–1.78 Å
O ×8; neighbours 2 Al at 1.74 Å, 2 Ca at 2.35–2.62 Å
O ×8; neighbours 2 Al at 1.74–1.77 Å, 2 Ca at 2.33–2.96 Å
O ×8; neighbours 1 Mo at 1.75 Å, 1 Ca at 2.31 Å
O ×8; neighbours 2 Al at 1.75 Å, 2 Ca at 2.39–2.62 Å
O ×8; neighbours 1 Mo at 1.76 Å, 1 Ca at 2.36 Å
O ×8; neighbours 2 Al at 1.75 Å, 1 Ca at 2.42 Å
O ×8; neighbours 2 Al at 1.71 Å, 1 Ca at 2.36 Å
O ×8; neighbours 2 Al at 1.74 Å, 2 Ca at 2.48–2.54 Å
O ×8; neighbours 2 Al at 1.73 Å, 2 Ca at 2.38–2.62 Å
O ×8; neighbours 1 Mo at 1.77 Å, 2 Ca at 2.32–2.99 Å
O ×8; neighbours 2 Al at 1.73–1.75 Å, 2 Ca at 2.34–2.57 Å
O ×8; neighbours 1 Mo at 1.78 Å, 2 Ca at 2.42–2.45 Å
O ×8; neighbours 2 Al at 1.74 Å, 2 Ca at 2.34–2.65 Å
O ×8; neighbours 2 Al at 1.74 Å, 1 Ca at 2.37 Å
O ×8; neighbours 2 Al at 1.74–1.76 Å, 1 Ca at 2.30 Å
O ×8; neighbours 2 Al at 1.73 Å, 2 Ca at 2.42–2.68 Å
Volume 393.9 Å³ per formula unit, formation energy -2037 kcal/mol

### V2O5
Space group P1 (No. 1), 105 atoms in the conventional cell
Cell: a = 10.591 Å, b = 11.584 Å, c = 12.627 Å, α = 94.92 °, β = 95.91 °, γ = 90.36 °
V: neighbours 4 to 6 O at 1.57–2.55 Å, 0 to 1 V at 2.71 Å
O: neighbours 1 to 3 V at 1.57–2.55 Å, 0 to 1 O at 1.44 Å
Volume 102.3 Å³ per formula unit, formation energy -351 kcal/mol

### SrCaNbWO6
Space group F-43m (No. 216), 40 atoms in the conventional cell
Cell: a = 7.954 Å
Sr ×4; neighbours 12 O at 2.81 Å
Ca ×4; neighbours 12 O at 2.81 Å
Nb ×4; neighbours 6 O at 2.00 Å
W ×4; neighbours 6 O at 1.98 Å
O ×24; neighbours 1 W at 1.98 Å, 1 Nb at 2.00 Å, 2 Ca at 2.81 Å, 2 Sr at 2.81 Å
Volume 125.8 Å³ per formula unit, formation energy -642 kcal/mol
Same arrangement of atoms: NaSrLaWO6, NaSrPrSbO6, SmEuFeHfO6, KCaInWO6

### Na2Te2O7
Space group Imma (No. 74), 44 atoms in the conventional cell
Cell: a = 7.196 Å, b = 10.049 Å, c = 7.420 Å
Na ×4; neighbours 8 O at 2.24–2.78 Å
Na ×4; neighbours 8 O at 2.48–2.72 Å
Te ×4; neighbours 6 O at 1.82–1.99 Å
Te ×4; neighbours 6 O at 1.89–1.92 Å
O ×16; neighbours 2 Te at 1.89–1.99 Å, 2 Na at 2.49–2.72 Å
O ×4; neighbours 2 Te at 1.92 Å, 2 Na at 2.78 Å
O ×8; neighbours 1 Te at 1.82 Å, 3 Na at 2.24–2.48 Å
Volume 134.2 Å³ per formula unit, formation energy -368 kcal/mol

### Cu2BiTeSO10
Space group P2_1/c (No. 14), 60 atoms in the conventional cell
Cell: a = 9.550 Å, b = 6.106 Å, c = 14.692 Å, β = 115.09 °
Cu ×4; neighbours 6 O at 1.92–2.05 Å
Cu ×4; neighbours 5 O at 1.81–2.43 Å
Bi ×4; neighbours 7 O at 2.14–2.90 Å
Te ×4; neighbours 3 O at 1.88–1.94 Å
S ×4; neighbours 4 O at 1.46–1.50 Å
O ×4; neighbours 1 S at 1.46 Å, 1 Cu at 2.43 Å
O ×4; neighbours 1 S at 1.50 Å, 1 Bi at 2.49 Å
O ×4; neighbours 1 S at 1.48 Å, 1 Bi at 2.36 Å
O ×4; neighbours 1 S at 1.47 Å, 1 Bi at 2.90 Å
O ×4; neighbours 1 Te at 1.88 Å, 1 Cu at 1.92 Å, 1 Bi at 2.49 Å
O ×4; neighbours 1 Te at 1.89 Å, 1 Cu at 1.93 Å, 1 Bi at 2.41 Å
O ×4; neighbours 2 Cu at 1.88–1.90 Å, 1 Te at 1.94 Å
O ×4; neighbours 2 Cu at 2.01–2.05 Å
O ×4; neighbours 3 Cu at 1.81–1.99 Å, 1 Bi at 2.27 Å
O ×4; neighbours 1 Cu at 1.81 Å, 1 Bi at 2.14 Å
Volume 194.0 Å³ per formula unit, formation energy -313 kcal/mol

### Mg14MoCd
Space group Amm2 (No. 38), 32 atoms in the conventional cell
Cell: a = 10.026 Å, b = 6.283 Å, c = 10.809 Å
Mg ×2; neighbours 12 Mg at 3.12–3.17 Å
Mg ×2; neighbours 12 Mg at 3.09–3.21 Å
Mg ×4; neighbours 8 Mg at 3.02–3.16 Å, 2 Cd at 3.09–3.16 Å, 2 Mo at 3.09–3.16 Å
Mg ×4; neighbours 12 Mg at 3.09–3.22 Å
Mg ×8; neighbours 1 Mo at 2.95 Å, 1 Cd at 3.00 Å, 10 Mg at 3.02–3.23 Å
Mg ×4; neighbours 1 Mo at 2.99 Å, 11 Mg at 3.02–3.23 Å
Mg ×4; neighbours 1 Cd at 3.09 Å, 11 Mg at 3.09–3.14 Å
Cd ×2; neighbours 10 Mg at 3.00–3.16 Å, 2 Mo at 3.14 Å
Mo ×2; neighbours 10 Mg at 2.95–3.16 Å, 2 Cd at 3.14 Å
Volume 340.4 Å³ per formula unit, formation energy 35 kcal/mol

### K3Li2Nb5O15
Space group P4bm (No. 100), 50 atoms in the conventional cell
Cell: a = 12.488 Å, c = 4.097 Å
K ×2; neighbours 12 O at 2.74–2.93 Å
K ×4; neighbours 15 O at 2.76–3.46 Å
Li ×4; neighbours 6 O at 2.13–2.23 Å
Nb ×2; neighbours 6 O at 1.84–2.26 Å
Nb ×8; neighbours 6 O at 1.82–2.28 Å
O ×2; neighbours 2 Nb at 1.84–2.26 Å, 2 Li at 2.23 Å, 2 K at 3.04 Å
O ×8; neighbours 2 Nb at 1.95–1.98 Å, 1 Li at 2.17 Å, 2 K at 2.82–3.19 Å
O ×8; neighbours 2 Nb at 1.92–2.01 Å, 4 K at 2.74–3.46 Å
O ×8; neighbours 2 Nb at 1.82–2.28 Å, 1 Li at 2.13 Å, 3 K at 2.88–3.44 Å
O ×4; neighbours 2 Nb at 1.98 Å, 1 Li at 2.20 Å, 2 K at 2.76–3.07 Å
Volume 319.4 Å³ per formula unit, formation energy -1583 kcal/mol